Relaxed crystal structure (calculated, ±0.03 eV/atom)

Cs2TlBiCl6
Space group Fm-3m (No. 225), 40 atoms in the conventional cell
Cell: a = 11.254 Å
Cs ×8 at 0.2500 0.7500 0.2500; neighbours 12 Cl at 3.98 Å
Tl ×4 at 0.5000 0.5000 0.5000; neighbours 6 Cl at 2.95 Å
Bi ×4 at 0.0000 0.0000 0.0000; neighbours 6 Cl at 2.68 Å
Cl ×24 at 0.2378 0.0000 0.0000; neighbours 1 Bi at 2.68 Å, 1 Tl at 2.95 Å, 4 Cs at 3.98 Å
Volume 356.4 Å³ per formula unit, formation energy -1.568 eV/atom
Same arrangement of atoms: Rb2CuInBr6, Cs2NaPrF6, Pb2FeTaO6, Ba2DyWO6